# Crystal structures (computed, ±0.7 kcal/mol per atom)

LiNbPO5
Space group Pnma (No. 62), 32 atoms in the conventional cell
Cell: a = 7.541 Å, b = 6.560 Å, c = 7.338 Å
Li ×4 at 0.0000 0.0000 0.5000; neighbours 6 O at 2.06–2.27 Å
Nb ×4 at 0.1685 0.2500 0.2213; neighbours 6 O at 1.82–2.19 Å
P ×4 at 0.1277 0.7500 0.1352; neighbours 4 O at 1.52–1.54 Å
O ×4 at 0.0402 0.2500 0.9793; neighbours 1 P at 1.52 Å, 1 Nb at 2.02 Å
O ×4 at 0.0973 0.7500 0.6599; neighbours 2 Nb at 1.82–2.19 Å, 2 Li at 2.15 Å
O ×8 at 0.1307 0.5623 0.2599; neighbours 1 P at 1.53 Å, 1 Li at 2.06 Å, 1 Nb at 2.09 Å
O ×4 at 0.2071 0.2500 0.5118; neighbours 1 P at 1.54 Å, 1 Nb at 2.15 Å, 2 Li at 2.27 Å
Volume 90.7 Å³ per formula unit, formation energy -487 kcal/mol

---

Li3NbP3O11
Space group P-1 (No. 2), 36 atoms in the conventional cell
Cell: a = 6.031 Å, b = 8.074 Å, c = 8.097 Å, α = 106.92 °, β = 93.82 °, γ = 100.88 °
Li ×2 at 0.6246 0.9973 0.8414; neighbours 5 O at 1.86–2.37 Å
Li ×2 at 0.3953 0.1378 0.5337; neighbours 4 O at 1.95–2.13 Å
Li ×2 at 0.7572 0.4419 0.9776; neighbours 4 O at 2.10–2.31 Å
Nb ×2 at 0.8795 0.6690 0.7285; neighbours 8 O at 2.09–2.25 Å
P ×2 at 0.9039 0.2331 0.6230; neighbours 4 O at 1.50–1.63 Å
P ×2 at 0.1403 0.1172 0.8679; neighbours 4 O at 1.48–1.63 Å
P ×2 at 0.6067 0.3827 0.3085; neighbours 4 O at 1.51–1.55 Å
O ×2 at 0.6896 0.1067 0.6314; neighbours 1 P at 1.51 Å, 3 Li at 1.98–2.16 Å
O ×2 at 0.3732 0.0921 0.9048; neighbours 1 P at 1.48 Å, 2 Li at 1.86–2.37 Å
O ×2 at 0.9393 0.2207 0.4391; neighbours 1 P at 1.50 Å, 1 Nb at 2.09 Å
O ×2 at 0.1248 0.1687 0.6884; neighbours 2 P at 1.63 Å, 1 Li at 2.13 Å
O ×2 at 0.9162 0.4161 0.7509; neighbours 1 P at 1.52 Å, 1 Li at 2.10 Å, 1 Nb at 2.15 Å
O ×2 at 0.0546 0.0436 0.1637; neighbours 1 P at 1.52 Å, 1 Li at 2.02 Å, 1 Nb at 2.18 Å
O ×2 at 0.4281 0.2328 0.3395; neighbours 1 P at 1.55 Å, 2 Li at 1.95 Å, 1 Nb at 2.25 Å
O ×2 at 0.7684 0.3101 0.1812; neighbours 1 P at 1.53 Å, 1 Nb at 2.16 Å, 1 Li at 2.21 Å
O ×2 at 0.5496 0.5277 0.7791; neighbours 1 P at 1.54 Å, 1 Nb at 2.23 Å, 1 Li at 2.31 Å
O ×2 at 0.7411 0.5043 0.4783; neighbours 1 P at 1.51 Å, 1 Nb at 2.09 Å
O ×2 at 0.9111 0.7166 0.0029; neighbours 1 P at 1.54 Å, 1 Nb at 2.13 Å, 1 Li at 2.18 Å
Volume 183.6 Å³ per formula unit, formation energy -1068 kcal/mol

---

LiNbP4O12
Space group P2_1/c (No. 14), 72 atoms in the conventional cell
Cell: a = 9.555 Å, b = 12.873 Å, c = 8.202 Å, β = 90.13 °
Li ×4 at 0.7538 0.0018 0.0051; neighbours 4 O at 1.88–2.14 Å
Nb ×4 at 0.2521 0.9999 0.3690; neighbours 6 O at 2.09–2.17 Å
P ×4 at 0.9971 0.8629 0.8340; neighbours 4 O at 1.46–1.60 Å
P ×4 at 0.5019 0.8656 0.1718; neighbours 4 O at 1.46–1.59 Å
P ×4 at 0.4980 0.8429 0.5322; neighbours 4 O at 1.48–1.58 Å
P ×4 at 0.9922 0.8453 0.4718; neighbours 4 O at 1.48–1.58 Å
O ×4 at 0.3714 0.3625 0.8718; neighbours 1 P at 1.49 Å, 1 Nb at 2.11 Å
O ×4 at 0.1263 0.8932 0.9170; neighbours 1 P at 1.46 Å, 1 Li at 1.88 Å
O ×4 at 0.3861 0.9223 0.5442; neighbours 1 P at 1.48 Å, 1 Nb at 2.17 Å
O ×4 at 0.8793 0.9255 0.4614; neighbours 1 P at 1.50 Å, 1 Nb at 2.11 Å
O ×4 at 0.1233 0.0628 0.1744; neighbours 1 P at 1.50 Å, 1 Li at 2.06 Å, 1 Nb at 2.17 Å
O ×4 at 0.6235 0.0633 0.8157; neighbours 1 P at 1.51 Å, 1 Nb at 2.09 Å, 1 Li at 2.14 Å
O ×4 at 0.3722 0.0967 0.9092; neighbours 1 P at 1.46 Å, 1 Li at 1.89 Å
O ×4 at 0.8781 0.1320 0.6210; neighbours 1 P at 1.48 Å, 1 Nb at 2.11 Å
O ×4 at 0.9675 0.1776 0.3449; neighbours 2 P at 1.58–1.59 Å
O ×4 at 0.4605 0.1777 0.6516; neighbours 2 P at 1.58 Å
O ×4 at 0.0708 0.2392 0.0870; neighbours 2 P at 1.57–1.60 Å
O ×4 at 0.5631 0.2345 0.9138; neighbours 2 P at 1.58–1.59 Å
Volume 252.2 Å³ per formula unit, formation energy -1012 kcal/mol

* * *

# LiNbPO5 polymorphs (±7 meV/atom)

a) C2/c, 91.7 Å³ per formula unit, relative energy 30 meV/atom
   Li: 6 O at 2.04–2.30 Å
   Nb: 6 O at 1.95–2.10 Å
   P: 4 O at 1.53 Å
   O: 0 to 1 P at 1.53 Å, 1 to 2 Li at 2.04–2.30 Å, 1 to 2 Nb at 1.95–2.10 Å
b) C2, 91.7 Å³ per formula unit, relative energy 30 meV/atom
   Li: 6 O at 2.04–2.30 Å
   Nb: 6 O at 1.95–2.10 Å
   P: 4 O at 1.53 Å
   O: 0 to 1 P at 1.53 Å, 1 to 2 Li at 2.04–2.30 Å, 1 to 2 Nb at 1.95–2.10 Å
c) P-1, 92.1 Å³ per formula unit, relative energy 0 meV/atom
   Li: 5 O at 1.96–2.41 Å
   Nb: 6 O at 1.84–2.17 Å
   P: 4 O at 1.52–1.55 Å
   O: 0 to 1 P at 1.52–1.55 Å, 1 to 2 Nb at 1.84–2.17 Å, 0 to 2 Li at 1.96–2.41 Å
d) Pnma, 90.7 Å³ per formula unit, relative energy 1 meV/atom
   Li: 6 O at 2.06–2.27 Å
   Nb: 6 O at 1.82–2.19 Å
   P: 4 O at 1.52–1.54 Å
   O: 0 to 1 P at 1.52–1.54 Å, 1 to 2 Nb at 1.82–2.19 Å, 0 to 2 Li at 2.06–2.27 Å
e) Cc, 92.1 Å³ per formula unit, relative energy 10 meV/atom
   Li: 5 O at 1.94–2.42 Å
   Nb: 6 O at 1.85–2.13 Å
   P: 4 O at 1.52–1.55 Å
   O: 0 to 1 P at 1.52–1.55 Å, 0 to 2 Li at 1.94–2.42 Å, 1 to 2 Nb at 1.85–2.13 Å

* * *

# Crystal structures (±0.03 eV per atom)

### Nb9P2O25
Space group P1 (No. 1), 36 atoms in the conventional cell
Cell: a = 3.777 Å, b = 11.405 Å, c = 11.451 Å, α = 89.28 °, β = 82.95 °, γ = 84.69 °
Nb ×1 at 0.0317 0.0005 0.9977; neighbours 6 O at 1.80–2.09 Å
Nb ×1 at 0.1249 0.1336 0.6880; neighbours 6 O at 1.82–2.28 Å
Nb ×1 at 0.8786 0.8654 0.3100; neighbours 6 O at 1.79–2.31 Å
Nb ×1 at 0.2092 0.6898 0.8687; neighbours 6 O at 1.82–2.26 Å
Nb ×1 at 0.7861 0.3103 0.1301; neighbours 6 O at 1.80–2.26 Å
Nb ×1 at 0.2898 0.8221 0.5614; neighbours 6 O at 1.82–2.33 Å
Nb ×1 at 0.7094 0.1776 0.4376; neighbours 6 O at 1.81–2.35 Å
Nb ×1 at 0.1516 0.5619 0.1764; neighbours 6 O at 1.82–2.30 Å
Nb ×1 at 0.8451 0.4380 0.8223; neighbours 6 O at 1.82–2.31 Å
P ×1 at 0.7433 0.4673 0.5374; neighbours 2 O at 1.50 Å, 2 P at 2.20 Å
P ×1 at 0.2555 0.5327 0.4615; neighbours 2 O at 1.50 Å, 2 P at 2.20 Å
O ×1 at 0.2078 0.1702 0.4909; neighbours 3 Nb at 1.93–2.28 Å
O ×1 at 0.7894 0.8300 0.5105; neighbours 3 Nb at 1.92–2.31 Å
O ×1 at 0.2904 0.4930 0.8398; neighbours 3 Nb at 1.88–2.26 Å
O ×1 at 0.7061 0.5075 0.1585; neighbours 3 Nb at 1.88–2.26 Å
O ×1 at 0.3584 0.8604 0.3601; neighbours 3 Nb at 1.96–2.33 Å
O ×1 at 0.6400 0.1398 0.6406; neighbours 3 Nb at 1.96–2.35 Å
O ×1 at 0.2475 0.3621 0.1424; neighbours 3 Nb at 1.91–2.30 Å
O ×1 at 0.7479 0.6384 0.8573; neighbours 3 Nb at 1.91–2.31 Å
O ×1 at 0.1904 0.9686 0.6255; neighbours 2 Nb at 1.82–2.01 Å
O ×1 at 0.8050 0.0313 0.3758; neighbours 2 Nb at 1.81–2.03 Å
O ×1 at 0.2322 0.6350 0.0346; neighbours 2 Nb at 1.82–2.00 Å
O ×1 at 0.7624 0.3667 0.9649; neighbours 2 Nb at 1.82–2.00 Å
O ×1 at 0.2645 0.6624 0.4781; neighbours 1 P at 1.50 Å, 1 Nb at 2.08 Å
O ×1 at 0.7323 0.3376 0.5218; neighbours 1 P at 1.50 Å, 1 Nb at 2.09 Å
O ×1 at 0.2696 0.4892 0.3368; neighbours 1 P at 1.51 Å, 1 Nb at 2.09 Å
O ×1 at 0.7306 0.5110 0.6620; neighbours 1 P at 1.51 Å, 1 Nb at 2.08 Å
O ×1 at 0.5020 0.9988 0.0107; neighbours 2 Nb at 1.80–1.99 Å
O ×1 at 0.0652 0.0789 0.8385; neighbours 2 Nb at 1.82–2.02 Å
O ×1 at 0.9431 0.9197 0.1626; neighbours 2 Nb at 1.79–2.09 Å
O ×1 at 0.0951 0.8401 0.9199; neighbours 2 Nb at 1.82–2.03 Å
O ×1 at 0.9032 0.1618 0.0771; neighbours 2 Nb at 1.80–2.05 Å
O ×1 at 0.2896 0.7397 0.7020; neighbours 2 Nb at 1.85–1.98 Å
O ×1 at 0.7074 0.2600 0.2975; neighbours 2 Nb at 1.85–1.99 Å
O ×1 at 0.9703 0.6973 0.2620; neighbours 2 Nb at 1.87–1.99 Å
O ×1 at 0.0245 0.3012 0.7387; neighbours 2 Nb at 1.87–1.99 Å
Volume 487.4 Å³ per formula unit, formation energy -95.29 eV per formula unit

### Nb5P7O30
Space group C2/c (No. 15), 168 atoms in the conventional cell
Cell: a = 29.790 Å, b = 8.728 Å, c = 8.783 Å, β = 91.79 °
Nb ×8 at 0.4520 0.7527 0.9599; neighbours 6 O at 1.91–1.99 Å
Nb ×8 at 0.1631 0.7567 0.5572; neighbours 6 O at 1.70–2.22 Å
Nb ×4 at 0.2500 0.2500 0.5000; neighbours 6 O at 1.92–1.97 Å
P ×8 at 0.1438 0.1048 0.4061; neighbours 4 O at 1.50–1.56 Å
P ×8 at 0.2975 0.0211 0.2290; neighbours 4 O at 1.50–1.54 Å
P ×8 at 0.4404 0.1070 0.1055; neighbours 4 O at 1.48–1.55 Å
P ×4 at 0.5000 0.5276 0.2500; neighbours 4 O at 1.53 Å
O ×8 at 0.1411 0.0650 0.9276; neighbours 1 P at 1.50 Å, 1 Nb at 2.02 Å
O ×8 at 0.0128 0.3270 0.9262; neighbours 1 P at 1.54 Å, 1 Nb at 1.95 Å
O ×8 at 0.3926 0.3185 0.4947; neighbours 1 P at 1.56 Å, 1 Nb at 1.91 Å
O ×8 at 0.0678 0.3605 0.7237; neighbours 1 P at 1.55 Å, 1 Nb at 1.94 Å
O ×8 at 0.4659 0.4271 0.3295; neighbours 1 P at 1.53 Å, 1 Nb at 1.99 Å
O ×8 at 0.2285 0.3833 0.6552; neighbours 1 P at 1.54 Å, 1 Nb at 1.92 Å
O ×8 at 0.1658 0.5659 0.6859; neighbours 1 P at 1.51 Å, 1 Nb at 2.01 Å
O ×8 at 0.0248 0.8685 0.8656; neighbours 1 P at 1.53 Å, 1 Nb at 1.97 Å
O ×8 at 0.4431 0.9305 0.0881; neighbours 1 P at 1.55 Å, 1 Nb at 1.94 Å
O ×8 at 0.2844 0.3246 0.9036; neighbours 1 Nb at 1.70 Å
O ×8 at 0.3110 0.6673 0.0334; neighbours 1 P at 1.53 Å, 1 Nb at 1.97 Å
O ×8 at 0.2646 0.9087 0.1505; neighbours 1 P at 1.54 Å, 1 Nb at 1.95 Å
O ×8 at 0.0943 0.3246 0.9978; neighbours 1 P at 1.48 Å, 1 Nb at 2.22 Å
O ×8 at 0.3660 0.3522 0.7580; neighbours 1 P at 1.51 Å, 1 Nb at 2.04 Å
O ×8 at 0.3191 0.1278 0.1185; neighbours 1 P at 1.50 Å, 1 Nb at 2.00 Å
Volume 570.6 Å³ per formula unit, formation energy -111.42 eV per formula unit

### Nb2P2O9
Space group Cmce (No. 64), 52 atoms in the conventional cell
Cell: a = 6.506 Å, b = 8.538 Å, c = 11.667 Å
Nb ×8 at 0.0000 0.2957 0.5581; neighbours 7 O at 1.87–2.21 Å
P ×8 at 0.0000 0.3939 0.8511; neighbours 4 O at 1.49–1.56 Å
O ×16 at 0.8235 0.6966 0.0865; neighbours 1 P at 1.56 Å, 2 Nb at 2.13–2.21 Å
O ×4 at 0.0000 0.0000 0.0000; neighbours 2 Nb at 1.87 Å
O ×8 at 0.0000 0.6340 0.2757; neighbours 1 P at 1.50 Å, 1 Nb at 2.03 Å
O ×8 at 0.0000 0.9357 0.3788; neighbours 1 P at 1.49 Å, 1 Nb at 2.11 Å
Volume 162.0 Å³ per formula unit, formation energy -33.72 eV per formula unit

* * *

# Crystal structures (±0.05 eV/atom)

### Li4NbP4O14
Space group P4/ncc (No. 130), 92 atoms in the conventional cell, origin choice 2
Cell: a = 10.022 Å, c = 9.023 Å
Li ×16 at 0.2067 0.6129 0.3990; neighbours 4 O at 1.96–2.07 Å
Nb ×4 at 0.7500 0.7500 0.0688; neighbours 8 O at 2.14–2.17 Å
P ×16 at 0.6578 0.5169 0.8234; neighbours 4 O at 1.51–1.61 Å
O ×8 at 0.0149 0.5149 0.7500; neighbours 2 P at 1.61 Å
O ×16 at 0.7425 0.5642 0.6930; neighbours 1 P at 1.53 Å, 1 Li at 2.02 Å, 1 Nb at 2.17 Å
O ×16 at 0.2867 0.6131 0.1163; neighbours 1 P at 1.52 Å, 3 Li at 1.96–2.07 Å
O ×16 at 0.6153 0.6273 0.4452; neighbours 1 P at 1.51 Å, 1 Nb at 2.14 Å
Volume 226.6 Å³ per formula unit, formation energy -2.594 eV/atom

### Er2TeO2
Space group I4/mmm (No. 139), 10 atoms in the conventional cell
Cell: a = 3.867 Å, c = 12.213 Å
Er ×4 at 0.5000 0.5000 0.1612; neighbours 4 O at 2.22 Å, 4 Te at 3.37 Å
Te ×2 at 0.5000 0.5000 0.5000; neighbours 8 Er at 3.37 Å
O ×4 at 0.5000 0.0000 0.2500; neighbours 4 Er at 2.22 Å
Volume 91.3 Å³ per formula unit, formation energy -3.280 eV/atom
Same arrangement of atoms: Ce2SbO2, U2SbN2

### Mg14CdC
Space group Amm2 (No. 38), 32 atoms in the conventional cell
Cell: a = 8.710 Å, b = 7.753 Å, c = 10.000 Å
Mg ×2 at 0.0000 0.5000 0.6019; neighbours 8 Mg at 3.12–3.23 Å
Mg ×2 at 0.0000 0.0000 0.5704; neighbours 10 Mg at 3.03–3.31 Å
Mg ×4 at 0.5000 0.2688 0.8729; neighbours 1 C at 2.37 Å, 8 Mg at 2.82–3.08 Å, 2 Cd at 2.97–3.35 Å
Mg ×4 at 0.0000 0.2054 0.8308; neighbours 11 Mg at 3.03–3.38 Å
Mg ×8 at 0.3144 0.3148 0.1327; neighbours 1 C at 2.51 Å, 10 Mg at 2.87–3.38 Å, 1 Cd at 2.93 Å
Mg ×4 at 0.2286 0.5000 0.8418; neighbours 10 Mg at 2.98–3.33 Å, 1 Cd at 3.14 Å
Mg ×4 at 0.2850 0.0000 0.9053; neighbours 1 C at 2.37 Å, 9 Mg at 2.82–3.35 Å, 1 Cd at 2.97 Å
Cd ×2 at 0.5000 0.5000 0.6357; neighbours 12 Mg at 2.93–3.35 Å
C ×2 at 0.5000 0.0000 0.7597; neighbours 8 Mg at 2.37–2.51 Å
Volume 337.6 Å³ per formula unit, formation energy 0.132 eV/atom

* * *

# NbPO5 polymorphs (±5 kJ/mol)

A) P4/nmm, 83.6 Å³ per formula unit, relative energy 0.4 kJ/mol; a = 6.404 Å, c = 4.078 Å
   Nb: 6 O at 1.75–2.33 Å
   P: 4 O at 1.52 Å
   O: 0 to 1 P at 1.52 Å, 1 to 2 Nb at 1.75–2.33 Å

B) P4/n, 82.5 Å³ per formula unit, relative energy 0.0 kJ/mol; a = 6.362 Å, c = 4.077 Å
   Nb: 6 O at 1.75–2.33 Å
   P: 4 O at 1.52 Å
   O: 1 to 2 Nb at 1.75–2.33 Å, 0 to 1 P at 1.52 Å

C) Pnma, 89.2 Å³ per formula unit, relative energy 8.9 kJ/mol; a = 7.584 Å, b = 6.440 Å, c = 7.306 Å
   Nb: 6 O at 1.75–2.21 Å
   P: 4 O at 1.52–1.54 Å
   O: 0 to 1 P at 1.52–1.54 Å, 1 to 2 Nb at 1.75–2.21 Å

D) Pna2_1, 100.0 Å³ per formula unit, relative energy 15.3 kJ/mol; a = 11.284 Å, b = 6.674 Å, c = 5.314 Å
   Nb: 6 O at 1.81–2.07 Å
   P: 4 O at 1.51–1.53 Å
   O: 0 to 1 P at 1.51–1.53 Å, 1 to 2 Nb at 1.81–2.07 Å

E) P2_12_12_1, 98.7 Å³ per formula unit, relative energy 14.1 kJ/mol; a = 5.282 Å, b = 6.650 Å, c = 11.243 Å
   Nb: 6 O at 1.82–2.05 Å
   P: 4 O at 1.51–1.53 Å
   O: 0 to 1 P at 1.51–1.53 Å, 1 to 2 Nb at 1.82–2.05 Å

F) P2_1/c, 97.3 Å³ per formula unit, relative energy 13.5 kJ/mol; a = 13.015 Å, b = 5.256 Å, c = 13.139 Å, β = 120.0 °
   Nb: 6 O at 1.85–2.06 Å
   P: 4 O at 1.51–1.53 Å
   O: 0 to 1 P at 1.51–1.53 Å, 1 to 2 Nb at 1.85–2.06 Å

G) P-1, 79.7 Å³ per formula unit, relative energy 229.6 kJ/mol; a = 4.745 Å, b = 5.664 Å, c = 6.799 Å, α = 92.2 °, β = 106.2 °, γ = 112.9 °
   Nb: 7 O at 1.80–2.43 Å
   P: 5 O at 1.55–1.79 Å, 1 P at 2.45 Å
   O: 0 to 2 Nb at 1.80–2.43 Å, 0 to 2 P at 1.55–1.79 Å

* * *

# Li2NbP2O8 polymorphs (±2 kcal/mol)

A) Pmc2_1, 141.7 Å³ per formula unit, energy above the lowest 5.8 kcal/mol
   Li: 4 to 6 O at 1.91–2.37 Å
   Nb: 6 O at 1.96–2.16 Å
   P: 4 O at 1.50–1.58 Å
   O: 1 P at 1.50–1.58 Å, 0 to 2 Li at 1.91–2.37 Å, 0 to 1 Nb at 1.96–2.16 Å

B) P2_1/c, 147.0 Å³ per formula unit, energy above the lowest 10.0 kcal/mol
   Li: 4 to 5 O at 1.94–2.36 Å
   Nb: 6 O at 1.76–2.28 Å
   P: 4 O at 1.49–1.62 Å
   O: 0 to 2 P at 1.49–1.62 Å, 0 to 1 Nb at 1.76–2.28 Å, 0 to 2 Li at 1.94–2.36 Å

C) P2_1/c, 154.1 Å³ per formula unit, energy above the lowest 0.0 kcal/mol
   Li: 5 O at 1.82–2.31 Å
   Nb: 6 O at 2.00–2.11 Å
   P: 4 O at 1.49–1.56 Å
   O: 1 P at 1.49–1.56 Å, 0 to 1 Nb at 2.00–2.11 Å, 1 to 2 Li at 1.82–2.31 Å

D) P-1, 150.1 Å³ per formula unit, energy above the lowest 10.3 kcal/mol
   Li: 4 O at 1.79–2.09 Å
   Nb: 6 O at 2.01–2.07 Å
   P: 4 O at 1.47–1.57 Å
   O: 1 P at 1.47–1.57 Å, 1 Li at 1.79–2.09 Å, 0 to 1 Nb at 2.01–2.07 Å